Crystal structures (calculated, ±0.03 eV/atom)

### BN4S4F4
Space group P2_1/c (No. 14), 52 atoms in the conventional cell
Cell: a = 6.124 Å, b = 11.889 Å, c = 11.986 Å, β = 108.33 °
B ×4 at 0.2500 0.0870 0.2510
S ×4 at 0.1028 0.7249 0.0980
S ×4 at 0.7578 0.5997 0.9033
S ×4 at 0.4030 0.7771 0.9023
S ×4 at 0.7484 0.9027 0.0964
N ×4 at 0.9687 0.8288 0.1209
N ×4 at 0.9831 0.6371 0.0009
N ×4 at 0.5374 0.6735 0.8790
N ×4 at 0.5229 0.8651 0.9990
F ×4 at 0.1020 0.0200 0.2899
F ×4 at 0.4046 0.0215 0.2154
F ×4 at 0.1206 0.1528 0.1556
F ×4 at 0.3726 0.1583 0.3429
Volume 207.1 Å³ per formula unit, formation energy −0.737 eV/atom

### ZnB2N4F8
Space group P1 (No. 1), 60 atoms in the conventional cell
Cell: a = 4.644 Å, b = 11.861 Å, c = 16.234 Å, α = 90.10 °, β = 93.64 °, γ = 90.62 °
Zn ×1 at 0.3444 0.5856 0.1221
Zn ×1 at 0.6742 0.0705 0.3677
Zn ×1 at 0.7451 0.4185 0.8858
Zn ×1 at 0.2662 0.9229 0.6106
B ×1 at 0.3001 0.3717 0.0249
B ×1 at 0.7136 0.8613 0.4738
B ×1 at 0.7933 0.6332 0.9831
B ×1 at 0.2346 0.1261 0.5026
B ×1 at 0.7989 0.9823 0.7412
B ×1 at 0.2034 0.4600 0.7518
B ×1 at 0.1529 0.0508 0.2333
B ×1 at 0.8821 0.5379 0.2555
N ×1 at 0.3009 0.9164 0.0045
N ×1 at 0.5669 0.4720 0.5135
N ×1 at 0.4258 0.0076 0.0008
N ×1 at 0.3723 0.5403 0.5179
N ×1 at 0.5668 0.5497 0.0207
N ×1 at 0.4609 0.0396 0.4717
N ×1 at 0.5243 0.4563 0.9875
N ×1 at 0.4955 0.9490 0.5086
N ×1 at 0.5266 0.7524 0.1653
N ×1 at 0.5334 0.3416 0.3438
N ×1 at 0.5659 0.2465 0.8615
N ×1 at 0.4432 0.7613 0.6571
N ×1 at 0.4718 0.1629 0.8479
N ×1 at 0.5424 0.6879 0.6879
N ×1 at 0.6189 0.8248 0.2000
N ×1 at 0.5703 0.2510 0.3509
F ×1 at 0.0857 0.9190 0.9422
F ×1 at 0.7572 0.4968 0.5798
F ×1 at 0.6424 0.0044 0.0629
F ×1 at 0.1822 0.5162 0.4515
F ×1 at 0.1603 0.4289 0.0868
F ×1 at 0.8490 0.9130 0.4083
F ×1 at 0.9352 0.5743 0.9223
F ×1 at 0.0817 0.0741 0.5645
F ×1 at 0.0933 0.3457 0.9598
F ×1 at 0.9237 0.8407 0.5387
F ×1 at 0.6519 0.7240 0.9540
F ×1 at 0.3728 0.2211 0.5270
F ×1 at 0.9975 0.6600 0.0487
F ×1 at 0.0414 0.1440 0.4326
F ×1 at 0.4445 0.2803 0.0517
F ×1 at 0.5631 0.7679 0.4516
F ×1 at 0.9408 0.0777 0.7648
F ×1 at 0.0684 0.5548 0.7262
F ×1 at 0.1261 0.9731 0.1728
F ×1 at 0.0189 0.4432 0.2801
F ×1 at 0.6867 0.9200 0.8006
F ×1 at 0.3099 0.3945 0.6938
F ×1 at 0.2654 0.1516 0.2131
F ×1 at 0.7766 0.6028 0.3141
F ×1 at 0.9939 0.9103 0.6971
F ×1 at 0.0038 0.3917 0.7981
F ×1 at 0.3235 0.0051 0.3032
F ×1 at 0.6531 0.5089 0.1940
F ×1 at 0.8717 0.0686 0.2659
F ×1 at 0.0803 0.6078 0.2095
F ×1 at 0.5730 0.0093 0.6788
F ×1 at 0.4315 0.4900 0.8135
Volume 223.1 Å³ per formula unit, formation energy −1.853 eV/atom

### NaBOF2
Space group C2/c (No. 15), 60 atoms in the conventional cell
Cell: a = 11.758 Å, b = 6.848 Å, c = 9.222 Å, β = 113.65 °
Na ×4 at 0.7500 0.7500 0.0000
Na ×8 at 0.0928 0.2227 0.4975
B ×4 at 0.0000 0.7902 0.2500
B ×8 at 0.1052 0.4735 0.2451
O ×8 at 0.1007 0.6813 0.2443
O ×4 at 0.0000 0.3756 0.2500
F ×8 at 0.2142 0.4120 0.3819
F ×8 at 0.0466 0.9196 0.3856
F ×8 at 0.1259 0.4075 0.1101
Volume 56.7 Å³ per formula unit, formation energy −3.011 eV/atom

### Na3B2PO5F4
Space group P2_1/c (No. 14), 60 atoms in the conventional cell
Cell: a = 6.473 Å, b = 12.042 Å, c = 9.697 Å, β = 118.40 °
Na ×4 at 0.8012 0.7295 0.4104
Na ×4 at 0.6661 0.4206 0.3354
Na ×4 at 0.6644 0.1438 0.4578
B ×4 at 0.1704 0.4363 0.8733
B ×4 at 0.8393 0.5554 0.6944
P ×4 at 0.7730 0.3390 0.6912
O ×4 at 0.0091 0.3457 0.8533
O ×4 at 0.6795 0.4620 0.6709
O ×4 at 0.0653 0.5422 0.8274
O ×4 at 0.8263 0.3100 0.5612
O ×4 at 0.6083 0.2639 0.7141
F ×4 at 0.8630 0.5693 0.5559
F ×4 at 0.7244 0.6509 0.7074
F ×4 at 0.2945 0.4093 0.7863
F ×4 at 0.3446 0.4371 0.0323
Volume 166.2 Å³ per formula unit, formation energy −2.869 eV/atom

### Na3B2PO5F4
Space group Ama2 (No. 40), 60 atoms in the conventional cell
Cell: a = 8.906 Å, b = 6.705 Å, c = 12.192 Å
Na ×4 at 0.0000 0.5000 0.3111
Na ×4 at 0.0000 0.0000 0.1976
Na ×4 at 0.0000 0.5000 0.0168
B ×4 at 0.2500 0.4294 0.4858
B ×4 at 0.2500 0.7709 0.3939
P ×4 at 0.7500 0.7397 0.1184
O ×4 at 0.2500 0.5611 0.3947
O ×4 at 0.7500 0.9709 0.0937
O ×4 at 0.2500 0.3644 0.0021
O ×8 at 0.8942 0.6875 0.1739
F ×8 at 0.1211 0.3051 0.4818
F ×8 at 0.1217 0.8447 0.3373
Volume 182.0 Å³ per formula unit, formation energy −2.860 eV/atom

### BO2F3
Space group P2_1/c (No. 14), 24 atoms in the conventional cell
Cell: a = 6.053 Å, b = 7.576 Å, c = 7.798 Å, β = 97.09 °
B ×4 at 0.6871 0.3540 0.4031
O ×4 at 0.0972 0.1830 0.4867
O ×4 at 0.2031 0.1727 0.6278
F ×4 at 0.7639 0.4165 0.2659
F ×4 at 0.7206 0.4419 0.5493
F ×4 at 0.5762 0.2059 0.3955
Volume 88.7 Å³ per formula unit, formation energy −2.025 eV/atom